Crystal structures (calculated, machine-learned potential, ±0.03 eV per atom)

### MgV2Cl4O2
Space group Cm (No. 8), 18 atoms in the conventional cell
Cell: a = 13.091 Å, b = 3.633 Å, c = 7.084 Å, β = 105.67 °
Mg ×2 at 0.7683 0.5000 0.3986; neighbours 1 O at 1.96 Å, 5 Cl at 2.42–2.55 Å
V ×2 at 0.9337 0.0000 0.9943; neighbours 2 O at 1.82 Å, 4 Cl at 2.44–2.60 Å
V ×2 at 0.4608 0.5000 0.5269; neighbours 2 O at 1.89 Å, 4 Cl at 2.27–2.94 Å
Cl ×2 at 0.7829 0.0000 0.1703; neighbours 2 Mg at 2.47 Å, 2 V at 2.60–2.94 Å
Cl ×2 at 0.5763 0.5000 0.3154; neighbours 2 V at 2.40–2.52 Å, 1 Mg at 2.42 Å
Cl ×2 at 0.7908 0.0000 0.6593; neighbours 2 Mg at 2.55 Å, 2 V at 2.59–2.64 Å
Cl ×2 at 0.5760 0.5000 0.8313; neighbours 2 V at 2.27–2.44 Å
O ×2 at 0.9238 0.5000 0.4801; neighbours 2 V at 1.89 Å, 1 Mg at 1.96 Å
O ×2 at 0.9285 0.5000 0.9941; neighbours 2 V at 1.82 Å
Volume 162.2 Å³ per formula unit, formation energy -17.39 eV per formula unit

### Sn2SI2
Space group Pnma (No. 62), 60 atoms in the conventional cell
Cell: a = 17.308 Å, b = 4.365 Å, c = 25.184 Å
Sn ×4 at 0.9842 0.2500 0.4390; neighbours 1 S at 2.58 Å, 5 I at 3.02–3.68 Å
Sn ×4 at 0.1684 0.2500 0.3372; neighbours 3 S at 2.64–2.71 Å, 5 I at 3.40–3.79 Å
Sn ×4 at 0.3029 0.2500 0.4474; neighbours 1 S at 2.56 Å, 6 I at 3.12–3.75 Å
Sn ×4 at 0.4656 0.2500 0.5650; neighbours 3 S at 2.61–2.72 Å, 5 I at 3.40–3.77 Å
Sn ×4 at 0.6851 0.7500 0.3206; neighbours 1 S at 2.58 Å, 4 I at 3.09–3.32 Å
Sn ×4 at 0.9867 0.7500 0.2761; neighbours 3 S at 2.62–2.74 Å, 2 I at 3.37 Å
S ×4 at 0.9495 0.2500 0.0381; neighbours 4 Sn at 2.56–2.72 Å
S ×4 at 0.4839 0.7500 0.8390; neighbours 4 Sn at 2.58–2.74 Å
S ×4 at 0.6380 0.7500 0.2232; neighbours 4 Sn at 2.58–2.71 Å
I ×4 at 0.5405 0.2500 0.3190; neighbours 6 Sn at 3.32–3.65 Å
I ×4 at 0.6316 0.2500 0.9151; neighbours 2 Sn at 3.02 Å
I ×4 at 0.6821 0.2500 0.4557; neighbours 4 Sn at 3.28–3.40 Å
I ×4 at 0.7968 0.2500 0.2805; neighbours 3 Sn at 3.09–3.70 Å
I ×4 at 0.1565 0.2500 0.8631; neighbours 5 Sn at 3.12–3.79 Å
I ×4 at 0.3723 0.2500 0.9369; neighbours 7 Sn at 3.31–3.75 Å
Volume 158.5 Å³ per formula unit, formation energy -2.69 eV per formula unit